Relaxed crystal structures (computed, from a machine-learned potential, ±1.2 kcal/mol per atom)

### KDyI3
Space group Cmcm (No. 63), 20 atoms in the conventional cell
Cell: a = 4.579 Å, b = 15.070 Å, c = 11.680 Å
K ×4 at 0.5000 0.2504 0.2500
Dy ×4 at 0.5000 0.5000 0.0000
I ×8 at 0.0000 0.3606 0.0597
I ×4 at 0.0000 0.0775 0.2500
Volume 201.5 Å³ per formula unit, formation energy -181 kcal/mol

### NdBi2BrO4
Space group P4/mmm (No. 123), 8 atoms in the conventional cell
Cell: a = 3.909 Å, c = 9.138 Å
Nd ×1 at 0.0000 0.0000 0.0000
Bi ×2 at 0.5000 0.5000 0.7237
Br ×1 at 0.0000 0.0000 0.5000
O ×4 at 0.5000 0.0000 0.1580
Volume 139.7 Å³ per formula unit, formation energy -386 kcal/mol
Same arrangement of atoms: GdBi2BrO4, DyBi2BrO4, SmBi2ClO4, TmBi2ClO4

### CaH5AsO6
Space group Cc (No. 9), 52 atoms in the conventional cell
Cell: a = 6.540 Å, b = 15.342 Å, c = 5.950 Å, β = 120.83 °
Ca ×4 at 0.5091 0.6727 0.7473
As ×4 at 0.9889 0.6756 0.7331
H ×4 at 0.3027 0.6644 0.1482
H ×4 at 0.7551 0.5108 0.0935
H ×4 at 0.7422 0.5858 0.2630
H ×4 at 0.7711 0.9913 0.5148
H ×4 at 0.1050 0.5676 0.3570
O ×4 at 0.2616 0.5545 0.5049
O ×4 at 0.2541 0.9255 0.6078
O ×4 at 0.2388 0.6257 0.9928
O ×4 at 0.0979 0.7211 0.5638
O ×4 at 0.7752 0.6019 0.5786
O ×4 at 0.8829 0.7490 0.8570
Volume 128.2 Å³ per formula unit, formation energy -499 kcal/mol

* * *

Relaxed crystal structure (±5 kJ/mol per atom)

Co2VH3P2NO9
Space group Pmc2_1 (No. 26), 36 atoms in the conventional cell
Cell: a = 6.036 Å, b = 7.820 Å, c = 9.930 Å
V ×2 at 0.5000 0.7201 0.4545; neighbours 5 O at 1.69–1.89 Å
Co ×4 at 0.7358 0.9455 0.1468; neighbours 1 H at 1.80 Å, 4 O at 1.95–2.12 Å
P ×2 at 0.0000 0.8515 0.4141; neighbours 4 O at 1.52 Å
P ×2 at 0.5000 0.6183 0.1442; neighbours 4 O at 1.51–1.59 Å
H ×4 at 0.5630 0.2455 0.3408
H ×2 at 0.5000 0.9325 0.2566; neighbours 2 Co at 1.80 Å
N ×2 at 0.0000 0.3771 0.2504
O ×4 at 0.7999 0.7331 0.4212; neighbours 1 P at 1.52 Å, 1 V at 1.84 Å
O ×2 at 0.5000 0.5840 0.2968; neighbours 1 P at 1.54 Å, 1 V at 1.89 Å
O ×4 at 0.7105 0.7051 0.0989; neighbours 1 P at 1.51 Å, 1 Co at 1.95 Å
O ×2 at 0.5000 0.4299 0.0833; neighbours 1 P at 1.59 Å, 1 V at 1.74 Å
O ×2 at 0.0000 0.0247 0.0329; neighbours 1 P at 1.53 Å, 2 Co at 2.05 Å
O ×2 at 0.0000 0.9472 0.2794; neighbours 1 P at 1.53 Å, 2 Co at 2.07 Å
O ×2 at 0.5000 0.0910 0.0380; neighbours 1 V at 1.69 Å, 2 Co at 2.12 Å
Volume 234.4 Å³ per formula unit, formation energy -2214 kJ/mol